Relaxed crystal structures (calculated, from a machine-learned potential, ±0.7 kcal/mol per atom)

### Na42Ca16Nb8Si21S15O144
Space group P1 (No. 1), 246 atoms in the conventional cell
Cell: a = 9.072 Å, b = 15.870 Å, c = 22.248 Å, α = 89.67 °, β = 89.94 °, γ = 89.57 °
Na: neighbours 5 to 9 O at 2.18–3.05 Å
Ca: neighbours 6 to 8 O at 2.16–3.05 Å
Nb: neighbours 6 O at 1.82–2.34 Å
Si: neighbours 4 O at 1.56–1.78 Å
S: neighbours 4 O at 1.43–1.55 Å
O: neighbours 0 to 1 Si at 1.56–1.78 Å, 0 to 2 Ca at 2.16–3.05 Å, 0 to 3 Na at 2.18–3.05 Å, 0 to 1 S at 1.43–1.55 Å, 0 to 1 Nb at 1.82–2.34 Å
Volume 3203.1 Å³ per formula unit, formation energy -14545 kcal/mol

### Na9Ca5Nb7Si9S9O72
Space group P1 (No. 1), 111 atoms in the conventional cell
Cell: a = 8.840 Å, b = 8.860 Å, c = 22.699 Å, α = 90.17 °, β = 91.14 °, γ = 119.84 °
Na: neighbours 4 to 8 O at 2.21–3.04 Å
Ca: neighbours 6 O at 2.16–2.49 Å
Nb: neighbours 6 O at 1.81–2.38 Å
Si: neighbours 4 O at 1.54–1.82 Å
S: neighbours 4 O at 1.43–1.52 Å
O: neighbours 0 to 1 Si at 1.54–1.82 Å, 0 to 1 Ca at 2.16–2.49 Å, 0 to 2 Na at 2.21–3.04 Å, 0 to 1 S at 1.43–1.52 Å, 0 to 1 Nb at 1.81–2.38 Å
Volume 1541.7 Å³ per formula unit, formation energy -6283 kcal/mol

### Na12Ca2Nb10Si15S3O72
Space group P1 (No. 1), 114 atoms in the conventional cell
Cell: a = 8.853 Å, b = 8.883 Å, c = 22.351 Å, α = 89.79 °, β = 89.39 °, γ = 60.14 °
Na: neighbours 6 to 8 O at 2.21–3.05 Å
Ca: neighbours 6 O at 2.21–2.64 Å
Nb: neighbours 6 O at 1.84–2.26 Å
Si: neighbours 4 O at 1.56–1.69 Å
S: neighbours 4 O at 1.44–1.49 Å
O: neighbours 0 to 1 Si at 1.56–1.69 Å, 0 to 1 Nb at 1.84–2.26 Å, 0 to 3 Na at 2.21–3.05 Å, 0 to 1 S at 1.44–1.49 Å, 0 to 1 Ca at 2.21–2.64 Å
Volume 1524.2 Å³ per formula unit, formation energy -7243 kcal/mol

### Na6Ca8Nb4Si3S15O72
Space group P1 (No. 1), 108 atoms in the conventional cell
Cell: a = 8.523 Å, b = 8.610 Å, c = 23.755 Å, α = 89.53 °, β = 89.68 °, γ = 60.48 °
Na: neighbours 5 to 7 O at 2.23–3.02 Å
Ca: neighbours 6 to 8 O at 2.15–3.13 Å
Nb: neighbours 6 O at 1.81–2.16 Å
Si: neighbours 4 O at 1.55–1.72 Å
S: neighbours 4 O at 1.43–1.58 Å
O: neighbours 0 to 1 S at 1.43–1.58 Å, 0 to 2 Ca at 2.15–3.13 Å, 0 to 1 Na at 2.23–3.02 Å, 0 to 1 Nb at 1.81–2.16 Å, 0 to 1 Si at 1.55–1.72 Å
Volume 1516.7 Å³ per formula unit, formation energy -5686 kcal/mol

Relaxed crystal structures (±3 kJ/mol per atom)

Na30Ca8Nb16Si27S9O144
Space group P1 (No. 1), 234 atoms in the conventional cell
Cell: a = 8.921 Å, b = 15.523 Å, c = 22.228 Å, α = 89.55 °, β = 89.79 °, γ = 89.90 °
Na: neighbours 5 to 8 O at 2.13–3.04 Å
Ca: neighbours 6 O at 2.13–2.46 Å
Nb: neighbours 6 O at 1.84–2.27 Å
Si: neighbours 4 O at 1.54–1.75 Å
S: neighbours 4 O at 1.43–1.50 Å
O: neighbours 0 to 1 S at 1.43–1.50 Å, 0 to 1 Ca at 2.13–2.46 Å, 0 to 3 Na at 2.13–3.04 Å, 0 to 1 Si at 1.54–1.75 Å, 0 to 1 Nb at 1.84–2.27 Å
Volume 3078.1 Å³ per formula unit, formation energy -60237 kJ/mol

NaCaNbSiS2O12
Space group Cc (No. 9), 216 atoms in the conventional cell
Cell: a = 15.137 Å, b = 8.890 Å, c = 23.529 Å, β = 90.59 °
Na ×4 at 0.0832 0.1457 0.5166; neighbours 6 O at 2.17–2.97 Å
Na ×4 at 0.7231 0.5450 0.8426; neighbours 6 O at 2.27–2.90 Å
Na ×4 at 0.0708 0.5473 0.1733; neighbours 5 O at 2.24–2.77 Å
Ca ×4 at 0.0012 0.9987 0.3603; neighbours 6 O at 2.12–2.36 Å
Ca ×4 at 0.8335 0.5150 0.6941; neighbours 6 O at 2.16–2.41 Å
Ca ×4 at 0.1692 0.5002 0.0260; neighbours 6 O at 2.13–2.38 Å
Nb ×4 at 0.0021 0.0156 0.6503; neighbours 6 O at 1.81–2.15 Å
Nb ×4 at 0.8416 0.4956 0.9833; neighbours 6 O at 1.86–2.12 Å
Nb ×4 at 0.1707 0.4966 0.3158; neighbours 6 O at 1.86–2.07 Å
Si ×4 at 0.1361 0.8239 0.2514; neighbours 4 O at 1.55–1.73 Å
Si ×4 at 0.9641 0.3371 0.5857; neighbours 4 O at 1.55–1.73 Å
Si ×4 at 0.1877 0.7734 0.9168; neighbours 4 O at 1.55–1.70 Å
S ×4 at 0.3498 0.3799 0.2493; neighbours 4 O at 1.42–1.52 Å
S ×4 at 0.0218 0.2671 0.2498; neighbours 4 O at 1.43–1.52 Å
S ×4 at 0.6865 0.3902 0.5803; neighbours 4 O at 1.42–1.52 Å
S ×4 at 0.8540 0.7808 0.5834; neighbours 4 O at 1.44–1.53 Å
S ×4 at 0.0221 0.3810 0.9157; neighbours 4 O at 1.43–1.52 Å
S ×4 at 0.2991 0.3228 0.9136; neighbours 4 O at 1.42–1.53 Å
O ×4 at 0.9036 0.8706 0.2992; neighbours 1 S at 1.42 Å, 1 Ca at 2.35 Å
O ×4 at 0.9755 0.1905 0.2938; neighbours 1 S at 1.43 Å, 1 Ca at 2.34 Å
O ×4 at 0.0902 0.9023 0.3019; neighbours 1 Si at 1.55 Å, 1 Ca at 2.12 Å, 1 Na at 2.27 Å
O ×4 at 0.0736 0.1441 0.6905; neighbours 1 Si at 1.73 Å, 1 Nb at 1.83 Å, 1 Na at 2.77 Å
O ×4 at 0.0499 0.8364 0.7036; neighbours 1 S at 1.49 Å, 1 Nb at 2.15 Å
O ×4 at 0.3976 0.5356 0.7025; neighbours 1 S at 1.52 Å, 1 Nb at 2.02 Å
O ×4 at 0.7408 0.4013 0.6298; neighbours 1 S at 1.42 Å, 1 Ca at 2.29 Å
O ×4 at 0.8029 0.7050 0.6259; neighbours 1 S at 1.44 Å, 1 Ca at 2.37 Å
O ×4 at 0.9332 0.4141 0.6411; neighbours 1 Si at 1.55 Å, 1 Ca at 2.16 Å, 1 Na at 2.24 Å
O ×4 at 0.8963 0.6415 0.0304; neighbours 1 Si at 1.66 Å, 1 Nb at 1.89 Å
O ×4 at 0.8793 0.3341 0.0378; neighbours 1 S at 1.53 Å, 1 Nb at 2.00 Å
O ×4 at 0.7241 0.5229 0.0305; neighbours 1 S at 1.52 Å, 1 Nb at 2.12 Å, 1 Na at 2.63 Å
O ×4 at 0.0856 0.3566 0.9603; neighbours 1 S at 1.43 Å, 1 Ca at 2.36 Å
O ×4 at 0.1530 0.6836 0.9685; neighbours 1 Si at 1.55 Å, 1 Ca at 2.13 Å, 1 Na at 2.17 Å
O ×4 at 0.2702 0.4087 0.9609; neighbours 1 S at 1.42 Å, 1 Ca at 2.32 Å
O ×4 at 0.2364 0.6600 0.3628; neighbours 1 S at 1.53 Å, 1 Nb at 2.07 Å, 1 Na at 2.67 Å
O ×4 at 0.2138 0.3471 0.3641; neighbours 1 Si at 1.69 Å, 1 Nb at 1.86 Å
O ×4 at 0.0635 0.5352 0.3670; neighbours 1 S at 1.51 Å, 1 Nb at 2.06 Å
O ×4 at 0.8876 0.1442 0.3964; neighbours 1 S at 1.43 Å, 1 Ca at 2.32 Å
O ×4 at 0.6267 0.5948 0.3952; neighbours 1 Si at 1.57 Å, 1 Ca at 2.23 Å, 2 Na at 2.29–2.97 Å
O ×4 at 0.9794 0.7537 0.3964; neighbours 1 S at 1.43 Å, 1 Ca at 2.36 Å
O ×4 at 0.5998 0.4703 0.5904; neighbours 1 S at 1.51 Å, 1 Nb at 2.09 Å, 1 Na at 2.35 Å
O ×4 at 0.9401 0.8315 0.6081; neighbours 1 S at 1.49 Å, 1 Nb at 2.13 Å
O ×4 at 0.9588 0.1453 0.5975; neighbours 1 Si at 1.73 Å, 1 Nb at 1.81 Å, 1 Na at 2.69 Å
O ×4 at 0.7356 0.6314 0.7449; neighbours 1 Si at 1.57 Å, 1 Ca at 2.17 Å, 1 Na at 2.43 Å
O ×4 at 0.9727 0.6081 0.7258; neighbours 1 S at 1.45 Å, 1 Ca at 2.38 Å, 1 Na at 2.38 Å
O ×4 at 0.8180 0.2616 0.7284; neighbours 1 S at 1.43 Å, 1 Ca at 2.41 Å
O ×4 at 0.9516 0.4883 0.9372; neighbours 1 S at 1.52 Å, 1 Nb at 2.00 Å
O ×4 at 0.7836 0.3585 0.9365; neighbours 1 Si at 1.70 Å, 1 Nb at 1.86 Å, 1 Na at 2.90 Å
O ×4 at 0.7925 0.6559 0.9264; neighbours 1 S at 1.52 Å, 1 Nb at 2.09 Å, 1 Na at 2.43 Å
O ×4 at 0.0647 0.6333 0.0720; neighbours 1 Si at 1.58 Å, 1 Ca at 2.26 Å, 2 Na at 2.38–2.51 Å
O ×4 at 0.3085 0.5954 0.0569; neighbours 1 S at 1.44 Å, 1 Ca at 2.38 Å
O ×4 at 0.1679 0.2621 0.0639; neighbours 1 S at 1.43 Å, 1 Ca at 2.30 Å
O ×4 at 0.2713 0.4806 0.2610; neighbours 1 S at 1.52 Å, 1 Nb at 2.01 Å
O ×4 at 0.1076 0.3312 0.2733; neighbours 1 S at 1.52 Å, 1 Nb at 2.01 Å
O ×4 at 0.1268 0.6370 0.2607; neighbours 1 Si at 1.68 Å, 1 Nb at 1.91 Å, 1 Na at 2.35 Å
Volume 263.9 Å³ per formula unit, formation energy -4016 kJ/mol

Na7Ca3NbSi3S3O24
Space group P1 (No. 1), 123 atoms in the conventional cell
Cell: a = 9.121 Å, b = 9.128 Å, c = 22.292 Å, α = 89.76 °, β = 89.14 °, γ = 60.20 °
Na: neighbours 5 to 9 O at 2.18–3.04 Å
Ca: neighbours 6 to 8 O at 2.16–2.84 Å
Nb: neighbours 6 O at 1.83–2.34 Å
Si: neighbours 4 O at 1.56–1.75 Å
S: neighbours 4 O at 1.44–1.54 Å
O: neighbours 0 to 1 Si at 1.56–1.75 Å, 0 to 2 Ca at 2.16–2.84 Å, 0 to 4 Na at 2.18–3.04 Å, 0 to 1 S at 1.44–1.54 Å, 0 to 1 Nb at 1.83–2.34 Å
Volume 536.8 Å³ per formula unit, formation energy -9988 kJ/mol

Na9Ca5NbSi3S6O36
Space group Cc (No. 9), 240 atoms in the conventional cell
Cell: a = 15.765 Å, b = 9.211 Å, c = 22.699 Å, β = 90.81 °
Na ×4 at 0.5433 0.0983 0.2013; neighbours 6 O at 2.26–2.72 Å
Na ×4 at 0.3443 0.6879 0.2257; neighbours 7 O at 2.27–2.89 Å
Na ×4 at 0.6573 0.6750 0.2530; neighbours 6 O at 2.31–2.72 Å
Na ×4 at 0.8294 0.1347 0.5897; neighbours 8 O at 2.26–3.03 Å
Na ×4 at 0.1757 0.1250 0.8879; neighbours 7 O at 2.32–2.98 Å
Na ×4 at 0.4751 0.1942 0.9167; neighbours 7 O at 2.24–2.71 Å
Na ×4 at 0.4813 0.4691 0.4974; neighbours 6 O at 2.28–3.02 Å
Na ×4 at 0.3533 0.0597 0.8260; neighbours 5 O at 2.35–2.71 Å
Na ×4 at 0.6607 0.3032 0.1078; neighbours 8 O at 2.28–3.01 Å
Ca ×4 at 0.4901 0.5224 0.3431; neighbours 6 O at 2.27–2.52 Å
Ca ×4 at 0.0137 0.9906 0.6560; neighbours 7 O at 2.16–2.69 Å
Ca ×4 at 0.3285 0.9864 0.6795; neighbours 7 O at 2.21–2.93 Å
Ca ×4 at 0.3329 0.0030 0.9842; neighbours 6 O at 2.27–2.41 Å
Ca ×4 at 0.6636 0.9824 0.0241; neighbours 6 O at 2.18–2.43 Å
Nb ×4 at 0.6689 0.0093 0.3255; neighbours 6 O at 1.82–2.18 Å
Si ×4 at 0.4978 0.8257 0.2605; neighbours 4 O at 1.61–1.69 Å
Si ×4 at 0.1539 0.8503 0.2544; neighbours 4 O at 1.60–1.73 Å
Si ×4 at 0.8174 0.8524 0.9319; neighbours 4 O at 1.59–1.73 Å
S ×4 at 0.8382 0.8675 0.2468; neighbours 4 O at 1.45–1.51 Å
S ×4 at 0.3390 0.3040 0.5808; neighbours 4 O at 1.45–1.48 Å
S ×4 at 0.4867 0.8232 0.5749; neighbours 4 O at 1.47 Å
S ×4 at 0.1764 0.8613 0.5947; neighbours 4 O at 1.46–1.48 Å
S ×4 at 0.6665 0.2909 0.9178; neighbours 4 O at 1.46–1.49 Å
S ×4 at 0.5193 0.8582 0.9170; neighbours 4 O at 1.46–1.52 Å
O ×4 at 0.4594 0.7614 0.3202; neighbours 1 Si at 1.61 Å, 3 Na at 2.24–2.87 Å, 1 Ca at 2.31 Å
O ×4 at 0.1177 0.9647 0.3006; neighbours 1 Si at 1.60 Å, 1 Ca at 2.31 Å, 2 Na at 2.31–2.32 Å
O ×4 at 0.4043 0.3581 0.2914; neighbours 1 S at 1.45 Å, 1 Ca at 2.33 Å
O ×4 at 0.5106 0.3084 0.7161; neighbours 1 Si at 1.61 Å, 1 Ca at 2.16 Å, 2 Na at 2.45–2.63 Å
O ×4 at 0.8702 0.0655 0.6925; neighbours 1 S at 1.47 Å, 2 Na at 2.49 Å, 1 Ca at 2.52 Å
O ×4 at 0.5957 0.6740 0.6963; neighbours 1 Si at 1.61 Å, 2 Na at 2.26–2.28 Å, 1 Ca at 2.31 Å
O ×4 at 0.3431 0.2037 0.6312; neighbours 1 S at 1.47 Å, 1 Ca at 2.30 Å, 2 Na at 2.37–2.92 Å
O ×4 at 0.4227 0.8472 0.6207; neighbours 1 S at 1.48 Å, 1 Ca at 2.38 Å, 2 Na at 2.54–2.67 Å
O ×4 at 0.1792 0.9191 0.6557; neighbours 1 S at 1.48 Å, 2 Na at 2.40–2.79 Å, 2 Ca at 2.49–2.69 Å
O ×4 at 0.3469 0.7748 0.0256; neighbours 1 S at 1.45 Å, 1 Ca at 2.31 Å
O ×4 at 0.2494 0.0716 0.0645; neighbours 1 S at 1.48 Å, 2 Ca at 2.35–2.93 Å, 2 Na at 3.01–3.03 Å
O ×4 at 0.4540 0.1276 0.0175; neighbours 1 S at 1.47 Å, 1 Ca at 2.34 Å, 1 Na at 2.40 Å
O ×4 at 0.6648 0.1922 0.9678; neighbours 1 S at 1.46 Å, 1 Ca at 2.32 Å
O ×4 at 0.7803 0.8786 0.9960; neighbours 1 Si at 1.59 Å, 1 Ca at 2.18 Å, 1 Na at 2.26 Å
O ×4 at 0.5534 0.8634 0.9770; neighbours 1 S at 1.46 Å, 1 Ca at 2.30 Å
O ×4 at 0.6806 0.7920 0.3623; neighbours 1 S at 1.49 Å, 1 Nb at 2.18 Å, 1 Na at 2.72 Å
O ×4 at 0.5685 0.0325 0.3807; neighbours 1 S at 1.52 Å, 1 Nb at 2.04 Å, 1 Na at 2.69 Å
O ×4 at 0.7442 0.0740 0.3832; neighbours 1 Si at 1.73 Å, 1 Nb at 1.85 Å, 1 Na at 2.98 Å
O ×4 at 0.5849 0.6322 0.4136; neighbours 1 S at 1.47 Å, 3 Na at 2.36–2.94 Å, 1 Ca at 2.40 Å
O ×4 at 0.5306 0.2870 0.3929; neighbours 1 S at 1.46 Å, 2 Na at 2.43–3.02 Å, 1 Ca at 2.52 Å
O ×4 at 0.9076 0.0734 0.4215; neighbours 1 Si at 1.60 Å, 1 Ca at 2.27 Å, 2 Na at 2.28–2.39 Å
O ×4 at 0.9071 0.9130 0.5858; neighbours 1 S at 1.47 Å, 2 Na at 2.38 Å, 1 Ca at 2.41 Å
O ×4 at 0.5052 0.6664 0.5725; neighbours 1 S at 1.48 Å, 1 Ca at 2.50 Å, 3 Na at 2.52–2.82 Å
O ×4 at 0.0961 0.9087 0.5677; neighbours 1 S at 1.47 Å, 2 Na at 2.46–2.98 Å, 1 Ca at 2.52 Å
O ×4 at 0.4388 0.0447 0.7357; neighbours 1 Si at 1.61 Å, 1 Ca at 2.21 Å, 3 Na at 2.26–2.89 Å
O ×4 at 0.2996 0.7736 0.7345; neighbours 1 S at 1.46 Å, 1 Na at 2.34 Å, 1 Ca at 2.37 Å
O ×4 at 0.2535 0.1258 0.7437; neighbours 1 Si at 1.61 Å, 2 Na at 2.27–2.50 Å, 1 Ca at 2.28 Å
O ×4 at 0.2338 0.8996 0.9229; neighbours 1 S at 1.46 Å, 1 Ca at 2.28 Å, 1 Na at 2.40 Å
O ×4 at 0.3163 0.1801 0.9152; neighbours 1 Si at 1.63 Å, 1 Ca at 2.27 Å, 3 Na at 2.35–2.51 Å
O ×4 at 0.4319 0.9099 0.9138; neighbours 1 S at 1.46 Å, 1 Ca at 2.41 Å, 2 Na at 2.71 Å
O ×4 at 0.7562 0.1206 0.0843; neighbours 1 S at 1.48 Å, 2 Na at 2.33–2.62 Å, 1 Ca at 2.36 Å
O ×4 at 0.6842 0.7968 0.0961; neighbours 1 S at 1.46 Å, 1 Na at 2.38 Å, 1 Ca at 2.38 Å
O ×4 at 0.5654 0.0985 0.0909; neighbours 1 S at 1.48 Å, 1 Ca at 2.43 Å, 2 Na at 2.44–2.53 Å
O ×4 at 0.5943 0.9022 0.2720; neighbours 1 Si at 1.69 Å, 1 Nb at 1.95 Å, 2 Na at 2.36–2.54 Å
O ×4 at 0.6504 0.1837 0.2897; neighbours 1 Si at 1.73 Å, 1 Nb at 1.82 Å, 2 Na at 2.72–2.87 Å
O ×4 at 0.7694 0.9686 0.2678; neighbours 1 S at 1.51 Å, 1 Nb at 2.10 Å, 1 Na at 2.53 Å
Volume 824.0 Å³ per formula unit, formation energy -14230 kJ/mol